## Crystal structures (computed, from a machine-learned potential, ±0.05 eV per atom)

Li4Co3Sb5O16
Space group P1 (No. 1), 56 atoms in the conventional cell
Cell: a = 6.084 Å, b = 10.600 Å, c = 11.947 Å, α = 115.93 °, β = 104.69 °, γ = 90.45 °
Li ×1 at 0.0610 0.3847 0.0946; neighbours 4 O at 1.95–2.07 Å
Li ×1 at 0.5594 0.8771 0.1033; neighbours 4 O at 1.93–2.10 Å
Li ×1 at 0.5285 0.4939 0.0187; neighbours 4 O at 1.80–2.05 Å
Li ×1 at 0.0218 0.0163 0.0132; neighbours 4 O at 1.75–2.11 Å
Li ×1 at 0.7508 0.7473 0.5008; neighbours 4 O at 1.95–2.11 Å
Li ×1 at 0.2442 0.2518 0.4930; neighbours 4 O at 1.94–2.15 Å
Li ×1 at 0.8438 0.4912 0.6624; neighbours 3 O at 1.85–1.93 Å
Li ×1 at 0.3270 0.9641 0.6116; neighbours 4 O at 1.98–2.29 Å
Co ×1 at 0.1502 0.8080 0.7944; neighbours 6 O at 2.01–2.22 Å
Co ×1 at 0.6252 0.4701 0.2717; neighbours 6 O at 2.00–2.31 Å
Co ×1 at 0.3795 0.2222 0.2679; neighbours 6 O at 2.01–2.28 Å
Co ×1 at 0.6606 0.3080 0.7878; neighbours 6 O at 2.01–2.19 Å
Co ×1 at 0.1327 0.9744 0.2831; neighbours 6 O at 2.09–2.14 Å
Co ×1 at 0.8870 0.7299 0.2851; neighbours 6 O at 2.06–2.19 Å
Sb ×1 at 0.2149 0.5730 0.4760; neighbours 3 O at 1.95–2.07 Å
Sb ×1 at 0.7177 0.0809 0.4757; neighbours 3 O at 1.96–2.11 Å
Sb ×1 at 0.8706 0.2186 0.2608; neighbours 6 O at 1.93–2.07 Å
Sb ×1 at 0.3788 0.7278 0.2822; neighbours 6 O at 1.95–2.02 Å
Sb ×1 at 0.4917 0.1782 0.0098; neighbours 6 O at 1.94–2.15 Å
Sb ×1 at 0.0024 0.6898 0.0301; neighbours 4 O at 1.98–2.37 Å
Sb ×1 at 0.6398 0.8138 0.7962; neighbours 6 O at 1.90–2.17 Å
Sb ×1 at 0.1537 0.3032 0.7859; neighbours 6 O at 1.92–2.08 Å
Sb ×1 at 0.4061 0.5608 0.7993; neighbours 6 O at 1.92–2.09 Å
Sb ×1 at 0.8959 0.0645 0.7878; neighbours 6 O at 1.91–2.11 Å
O ×1 at 0.6002 0.6028 0.7032; neighbours 1 Li at 1.93 Å, 2 Sb at 1.99–2.01 Å
O ×1 at 0.0985 0.0934 0.6912; neighbours 2 Sb at 1.98 Å, 1 Li at 2.07 Å
O ×1 at 0.4715 0.7758 0.9063; neighbours 2 Sb at 2.02–2.04 Å, 1 Li at 2.03 Å, 1 Co at 2.19 Å
O ×1 at 0.9754 0.2732 0.8961; neighbours 2 Sb at 1.99–2.02 Å, 1 Li at 2.05 Å, 1 Co at 2.16 Å
O ×1 at 0.3399 0.3415 0.6844; neighbours 1 Li at 1.97 Å, 2 Sb at 2.01–2.09 Å, 1 Co at 2.15 Å
O ×1 at 0.8333 0.8550 0.6928; neighbours 2 Sb at 1.98–2.08 Å, 1 Li at 1.98 Å, 1 Co at 2.19 Å
O ×1 at 0.0768 0.0961 0.1818; neighbours 1 Li at 1.75 Å, 1 Sb at 1.93 Å, 2 Co at 2.01–2.10 Å
O ×1 at 0.5750 0.6017 0.1908; neighbours 1 Li at 1.80 Å, 1 Sb at 1.95 Å, 2 Co at 2.00–2.06 Å
O ×1 at 0.2485 0.5041 0.9032; neighbours 1 Li at 1.94 Å, 2 Sb at 1.95–2.02 Å
O ×1 at 0.7074 0.0425 0.9055; neighbours 3 Sb at 2.11–2.17 Å, 1 Li at 2.11 Å
O ×1 at 0.9252 0.6168 0.3951; neighbours 1 Sb at 1.95 Å, 1 Li at 1.95 Å, 2 Co at 2.11 Å
O ×1 at 0.4260 0.1234 0.3926; neighbours 1 Li at 1.94 Å, 1 Sb at 1.96 Å, 2 Co at 2.09–2.13 Å
O ×1 at 0.6866 0.3439 0.3588; neighbours 1 Sb at 1.93 Å, 2 Co at 2.01 Å
O ×1 at 0.2026 0.8562 0.3897; neighbours 1 Sb at 1.96 Å, 2 Co at 2.08–2.12 Å, 1 Li at 2.29 Å
O ×1 at 0.3464 0.3087 0.1337; neighbours 1 Sb at 1.94 Å, 1 Li at 1.95 Å, 2 Co at 2.14 Å
O ×1 at 0.8522 0.8195 0.1575; neighbours 1 Li at 1.93 Å, 1 Sb at 1.98 Å, 2 Co at 2.09 Å
O ×1 at 0.4317 0.6197 0.3881; neighbours 2 Sb at 2.02–2.06 Å, 1 Li at 2.11 Å, 1 Co at 2.18 Å
O ×1 at 0.9213 0.1221 0.3743; neighbours 2 Sb at 2.00–2.10 Å, 1 Co at 2.13 Å, 1 Li at 2.14 Å
O ×1 at 0.1588 0.3548 0.3702; neighbours 2 Sb at 2.00–2.07 Å, 1 Co at 2.15 Å, 1 Li at 2.15 Å
O ×1 at 0.6716 0.8575 0.3948; neighbours 2 Sb at 2.00–2.11 Å, 1 Li at 2.05 Å, 1 Co at 2.15 Å
O ×1 at 0.3594 0.8366 0.6965; neighbours 1 Sb at 1.90 Å, 1 Li at 2.00 Å, 1 Co at 2.03 Å
O ×1 at 0.8699 0.3309 0.6896; neighbours 1 Li at 1.87 Å, 1 Sb at 1.92 Å, 1 Co at 2.01 Å
O ×1 at 0.1259 0.5951 0.7067; neighbours 1 Li at 1.85 Å, 1 Sb at 1.92 Å, 1 Co at 2.01 Å
O ×1 at 0.6204 0.0925 0.6868; neighbours 1 Sb at 1.91 Å, 1 Li at 1.98 Å, 1 Co at 2.04 Å
O ×1 at 0.7927 0.3019 0.1310; neighbours 2 Sb at 2.03–2.06 Å, 1 Li at 2.07 Å, 1 Co at 2.31 Å
O ×1 at 0.3171 0.8233 0.1686; neighbours 2 Sb at 1.99–2.17 Å, 1 Li at 2.02 Å, 1 Co at 2.14 Å
O ×1 at 0.5754 0.0860 0.1288; neighbours 2 Sb at 2.02–2.07 Å, 1 Li at 2.10 Å, 1 Co at 2.28 Å
O ×1 at 0.0875 0.5986 0.1601; neighbours 2 Sb at 2.01–2.13 Å, 1 Li at 2.04 Å, 1 Co at 2.19 Å
O ×1 at 0.9373 0.8267 0.9051; neighbours 1 Li at 1.83 Å, 1 Sb at 1.91 Å, 1 Co at 2.03 Å
O ×1 at 0.4522 0.2801 0.9021; neighbours 2 Sb at 1.99–2.08 Å, 1 Li at 2.05 Å, 1 Co at 2.19 Å
O ×1 at 0.6710 0.5197 0.9023; neighbours 1 Li at 1.92 Å, 2 Sb at 1.94–2.37 Å, 1 Co at 2.04 Å
O ×1 at 0.1917 0.0424 0.9054; neighbours 1 Li at 1.95 Å, 2 Sb at 2.05–2.07 Å, 1 Co at 2.22 Å
Volume 332.0 Å³ per formula unit, formation energy -47.04 eV per formula unit

CeIr2B2
Space group Fddd (No. 70), 40 atoms in the conventional cell, origin choice 2
Cell: a = 6.029 Å, b = 9.373 Å, c = 10.508 Å
Ce ×8 at 0.1250 0.6250 0.1250; neighbours 10 B at 3.00–3.45 Å, 10 Ir at 3.06–3.89 Å, 4 Ce at 3.83 Å
B ×16 at 0.1250 0.9451 0.1250; neighbours 4 Ir at 2.07–2.17 Å, 5 Ce at 3.00–3.45 Å
Ir ×16 at 0.6250 0.1250 0.7549; neighbours 4 B at 2.07–2.17 Å, 3 Ir at 2.73–2.79 Å, 5 Ce at 3.06–3.89 Å
Volume 74.2 Å³ per formula unit, formation energy -3.65 eV per formula unit

CaU2P2O4
Space group C2/m (No. 12), 18 atoms in the conventional cell
Cell: a = 8.107 Å, b = 7.952 Å, c = 6.146 Å, β = 106.85 °
Ca ×2 at 0.0000 0.5000 0.0000; neighbours 4 O at 2.37 Å, 2 P at 3.07 Å
U ×4 at 0.2500 0.7500 0.5000; neighbours 2 O at 1.83 Å, 4 P at 2.84 Å
P ×2 at 0.0000 0.0000 0.5000; neighbours 4 U at 2.84 Å
P ×2 at 0.0000 0.5000 0.5000; neighbours 4 U at 2.84 Å, 2 Ca at 3.07 Å
O ×8 at 0.1775 0.7235 0.1912; neighbours 1 U at 1.83 Å, 1 Ca at 2.37 Å
Volume 189.6 Å³ per formula unit, formation energy -20.38 eV per formula unit

Te3Cl2
Space group P2_1/c (No. 14), 20 atoms in the conventional cell
Cell: a = 7.001 Å, b = 8.612 Å, c = 11.114 Å, β = 117.61 °
Te ×4 at 0.7987 0.3384 0.3547; neighbours 2 Te at 2.68–2.87 Å
Te ×4 at 0.1935 0.3527 0.6726; neighbours 2 Te at 2.68–2.83 Å
Te ×4 at 0.4897 0.2473 0.5841; neighbours 2 Cl at 2.51–2.54 Å, 2 Te at 2.83–2.87 Å
Cl ×4 at 0.7208 0.4891 0.6692; neighbours 1 Te at 2.54 Å
Cl ×4 at 0.2563 0.0097 0.5142; neighbours 1 Te at 2.51 Å
Volume 148.4 Å³ per formula unit, formation energy -1.74 eV per formula unit

NiH24C6N12S6Br2
Space group C2/c (No. 15), 204 atoms in the conventional cell
Cell: a = 22.601 Å, b = 8.905 Å, c = 16.453 Å, β = 132.95 °
Ni ×4 at 0.2500 0.7500 0.0000; neighbours 6 S at 2.47–2.49 Å
H ×8 at 0.5877 0.7650 0.7574; neighbours 1 N at 1.01 Å
H ×8 at 0.6762 0.7980 0.8959; neighbours 1 N at 1.01 Å
H ×8 at 0.5391 0.5290 0.6962; neighbours 1 N at 1.01 Å
H ×8 at 0.5867 0.3779 0.7901; neighbours 1 N at 1.01 Å
H ×8 at 0.4877 0.0046 0.1029; neighbours 1 N at 1.01 Å
H ×8 at 0.5160 0.8647 0.0600; neighbours 1 N at 1.02 Å
H ×8 at 0.3915 0.5901 0.0282; neighbours 1 N at 1.01 Å
H ×8 at 0.4563 0.6370 0.0081; neighbours 1 N at 1.01 Å
H ×8 at 0.8042 0.6060 0.8525; neighbours 1 N at 1.01 Å
H ×8 at 0.8181 0.4930 0.9510; neighbours 1 N at 1.01 Å
H ×8 at 0.6588 0.3740 0.6266; neighbours 1 N at 1.01 Å
H ×8 at 0.7182 0.5351 0.6720; neighbours 1 N at 1.01 Å
C ×8 at 0.6380 0.5811 0.8563; neighbours 2 N at 1.32 Å, 1 S at 1.72 Å
C ×8 at 0.4384 0.7998 0.0762; neighbours 2 N at 1.32 Å, 1 S at 1.72 Å
C ×8 at 0.7387 0.4126 0.7934; neighbours 2 N at 1.32 Å, 1 S at 1.72 Å
S ×8 at 0.7132 0.5162 0.9902; neighbours 1 C at 1.72 Å, 1 Ni at 2.48 Å
S ×8 at 0.3891 0.8549 0.1172; neighbours 1 C at 1.72 Å, 1 Ni at 2.49 Å
S ×8 at 0.7157 0.2485 0.8219; neighbours 1 C at 1.72 Å, 1 Ni at 2.47 Å
Br ×8 at 0.4654 0.2769 0.0480
N ×8 at 0.6343 0.7259 0.8348; neighbours 2 H at 1.01 Å, 1 C at 1.33 Å
N ×8 at 0.5827 0.4893 0.7746; neighbours 2 H at 1.01 Å, 1 C at 1.32 Å
N ×8 at 0.4871 0.8959 0.0847; neighbours 2 H at 1.01 Å, 1 C at 1.32 Å
N ×8 at 0.4314 0.6620 0.0396; neighbours 2 H at 1.01 Å, 1 C at 1.33 Å
N ×8 at 0.7908 0.5119 0.8713; neighbours 2 H at 1.01 Å, 1 C at 1.32 Å
N ×8 at 0.7039 0.4404 0.6898; neighbours 2 H at 1.01 Å, 1 C at 1.33 Å
Volume 606.0 Å³ per formula unit, formation energy -12.06 eV per formula unit

Na2HgVF6
Space group I4/mmm (No. 139), 20 atoms in the conventional cell
Cell: a = 6.543 Å, c = 9.088 Å
Na ×4 at 0.0000 0.5000 0.2500
V ×2 at 0.5000 0.5000 0.5000; neighbours 6 F at 1.80–1.86 Å
Hg ×2 at 0.5000 0.5000 0.0000
F ×4 at 0.5000 0.5000 0.6976; neighbours 1 V at 1.80 Å
F ×8 at 0.7994 0.7994 0.0000; neighbours 1 V at 1.86 Å
Volume 194.5 Å³ per formula unit, formation energy -23.90 eV per formula unit

Fe2As
Space group P4/nmm (No. 129), 6 atoms in the conventional cell, origin choice 2
Cell: a = 3.667 Å, c = 5.800 Å
Fe ×2 at 0.2500 0.2500 0.6807; neighbours 5 As at 2.42–2.61 Å, 8 Fe at 2.61–3.33 Å
Fe ×2 at 0.7500 0.2500 0.0000; neighbours 4 As at 2.38 Å, 8 Fe at 2.59 Å
As ×2 at 0.2500 0.2500 0.2627; neighbours 9 Fe at 2.38–2.61 Å
Volume 39.0 Å³ per formula unit, formation energy -0.23 eV per formula unit

LuH2
Space group Fm-3m (No. 225), 12 atoms in the conventional cell
Cell: a = 4.985 Å
Lu ×4 at 0.0000 0.5000 0.5000; neighbours 8 H at 2.16 Å
H ×8 at 0.2500 0.7500 0.7500; neighbours 4 Lu at 2.16 Å
Volume 31.0 Å³ per formula unit, formation energy -2.21 eV per formula unit
Same arrangement of atoms: PuO2, HfO2, ErH2, TmH2